## Relaxed crystal structures (computed, ±1.2 kcal/mol per atom)

Li2Ca3Be3Si3O12F2
Space group I2_13 (No. 199), 200 atoms in the conventional cell
Cell: a = 12.809 Å
Li ×8 at 0.2700 0.2300 0.7700
Li ×8 at 0.9782 0.0218 0.5218
Ca ×12 at 0.5000 0.2500 0.9138
Ca ×12 at 0.2500 0.3440 0.5000
Be ×24 at 0.8300 0.5942 0.8705
Si ×24 at 0.6552 0.0795 0.8762
O ×24 at 0.8661 0.6832 0.9568
O ×24 at 0.6167 0.2928 0.0665
O ×24 at 0.8504 0.7613 0.1428
O ×24 at 0.3973 0.3943 0.9883
F ×8 at 0.3544 0.1456 0.8544
F ×8 at 0.8957 0.1043 0.6043
Volume 262.7 Å³ per formula unit, formation energy -1931 kcal/mol

Na21Mg4Nb8Si15P3O72
Space group P1 (No. 1), 123 atoms in the conventional cell
Cell: a = 8.931 Å, b = 8.941 Å, c = 21.887 Å, α = 89.83 °, β = 89.61 °, γ = 60.07 °
Na: neighbours 5 to 7 O at 2.20–3.05 Å
Mg: neighbours 6 O at 1.95–2.29 Å
Nb: neighbours 6 O at 1.89–2.09 Å
Si: neighbours 4 O at 1.56–1.72 Å
P: neighbours 4 O at 1.49–1.58 Å
O: neighbours 0 to 1 Si at 1.56–1.72 Å, 0 to 1 Mg at 1.95–2.29 Å, 0 to 3 Na at 2.20–3.05 Å, 0 to 1 P at 1.49–1.58 Å, 0 to 1 Nb at 1.89–2.09 Å
Volume 1514.5 Å³ per formula unit, formation energy -7981 kcal/mol

Zr5CdPb3
Space group P6_3/mcm (No. 193), 18 atoms in the conventional cell
Cell: a = 8.768 Å, c = 5.953 Å
Zr ×4 at 0.3333 0.6667 0.5000
Zr ×6 at 0.7179 0.0000 0.2500
Cd ×2 at 0.0000 0.0000 0.5000
Pb ×6 at 0.3784 0.0000 0.2500
Volume 198.2 Å³ per formula unit, formation energy -85 kcal/mol
Same arrangement of atoms: Dy5CuPb3, Ce5AuSn3, Tb5CuBi3, Zr5RuSb3

Pb2FeReO6
Space group I4mm (No. 107), 20 atoms in the conventional cell
Cell: a = 5.614 Å, c = 7.922 Å
Fe ×2 at 0.5000 0.5000 0.0155
Re ×2 at 0.0000 0.0000 0.0050
Pb ×4 at 0.0000 0.5000 0.2890
O ×8 at 0.2536 0.7464 0.4887
O ×2 at 0.5000 0.5000 0.2577
O ×2 at 0.0000 0.0000 0.2412
Volume 124.8 Å³ per formula unit, formation energy -323 kcal/mol
Same arrangement of atoms: Pb2HfTiO6

Rb2Ti3P4O18
Space group P2_1/c (No. 14), 54 atoms in the conventional cell
Cell: a = 5.219 Å, b = 16.688 Å, c = 9.641 Å, β = 120.76 °
Rb ×4 at 0.8481 0.8576 0.1816
Ti ×4 at 0.3576 0.8430 0.6862
Ti ×2 at 0.5000 0.0000 0.5000
P ×4 at 0.9909 0.0745 0.1569
P ×4 at 0.3845 0.1843 0.5471
O ×4 at 0.4922 0.7328 0.8005
O ×4 at 0.7858 0.8690 0.8443
O ×4 at 0.2894 0.8865 0.8677
O ×4 at 0.9515 0.8029 0.5678
O ×4 at 0.4572 0.7902 0.5427
O ×4 at 0.3103 0.9339 0.5851
O ×4 at 0.1227 0.0163 0.2975
O ×4 at 0.5594 0.9048 0.4056
O ×4 at 0.8660 0.0189 0.9939
Volume 360.7 Å³ per formula unit, formation energy -1683 kcal/mol

Ca2MnRuO6
Space group P2_1/c (No. 14), 20 atoms in the conventional cell
Cell: a = 5.294 Å, b = 5.418 Å, c = 9.210 Å, β = 125.10 °
Ca ×4 at 0.2607 0.4500 0.2496
Mn ×2 at 0.0000 0.0000 0.0000
Ru ×2 at 0.5000 0.0000 0.5000
O ×4 at 0.6631 0.7016 0.4572
O ×4 at 0.7559 0.2916 0.9562
O ×4 at 0.1628 0.0220 0.2467
Volume 108.1 Å³ per formula unit, formation energy -524 kcal/mol

Er2SeO2
Space group P-3m1 (No. 164), 5 atoms in the conventional cell
Cell: a = 3.783 Å, c = 6.708 Å
Er ×2 at 0.6667 0.3333 0.7102
Se ×1 at 0.0000 0.0000 0.0000
O ×2 at 0.6667 0.3333 0.3739
Volume 83.2 Å³ per formula unit, formation energy -398 kcal/mol
Same arrangement of atoms: U2PN2, Sm2SO2, Y2SeO2, Dy2SeO2

La10C4I15
Space group P-1 (No. 2), 29 atoms in the conventional cell
Cell: a = 9.731 Å, b = 10.659 Å, c = 11.689 Å, α = 93.79 °, β = 114.43 °, γ = 109.23 °
La ×2 at 0.5990 0.5401 0.3471
La ×2 at 0.3416 0.7495 0.1670
La ×2 at 0.7828 0.8881 0.2618
La ×2 at 0.5301 0.1862 0.1082
La ×2 at 0.7073 0.5674 0.0445
C ×2 at 0.4820 0.2992 0.9382
C ×2 at 0.4522 0.3612 0.8325
I ×2 at 0.2027 0.9057 0.9366
I ×2 at 0.1004 0.1871 0.4593
I ×2 at 0.1421 0.5528 0.6991
I ×2 at 0.4012 0.9648 0.6382
I ×2 at 0.7209 0.7357 0.8196
I ×2 at 0.3544 0.6317 0.4159
I ×2 at 0.0626 0.8372 0.2226
I ×1 at 0.0000 0.5000 0.0000
Volume 1013.1 Å³ per formula unit, formation energy -962 kcal/mol